Mixtures of solids and their lowest-energy products at 0 K (calculated, from a machine-learned potential)

ZrSe2 + PdSe2 → PdSe + ZrSe3
Formation energies (kJ/mol): ZrSe2 -440.3; PdSe2 -94.3; PdSe -74.8; ZrSe3 -476.8.
ΔE = 1×(-74.8) + 1×(-476.8) − 1×(-440.3) − 1×(-94.3) ≈ -17 ± 17 kJ/mol

Ga2S3 + PbS → PbGa2S4
Formation energies (kJ/mol): Ga2S3 -418; PbS -96; PbGa2S4 -536.
ΔE = 1×(-536) − 1×(-418) − 1×(-96) = -22 ± 15 kJ/mol

LiI + PrI3: no products of lower energy found

WO3 + CaO → CaWO4
Formation energies (kJ/mol): WO3 -851; CaO -635; CaWO4 -1639.
ΔE = 1×(-1639) − 1×(-851) − 1×(-635) = -153 ± 10 kJ/mol

3 PuO2 + 4 Tb → 3 Pu + 2 Tb2O3
Formation energies (kJ/mol): PuO2 -1044.1; Tb 0.0; Pu 0.0; Tb2O3 -1859.5.
ΔE = 3×(0.0) + 2×(-1859.5) − 3×(-1044.1) − 4×(0.0) ≈ -587 ± 20 kJ/mol

Li2O + Tl: no products of lower energy found

2 YbF3 + 3 Sr → 2 Yb + 3 SrF2
Formation energies (kJ/mol): YbF3 -1637.4; Sr 0.0; Yb 0.0; SrF2 -1231.9.
ΔE = 2×(0.0) + 3×(-1231.9) − 2×(-1637.4) − 3×(0.0) ≈ -421 ± 20 kJ/mol

Rb2Te + Ce: no products of lower energy found

CdI2 + TaI5: no products of lower energy found

XeF2 + HfF4: no products of lower energy found

---

ReSe2 + Li2Se: no products of lower energy found

NiCl2 + PtCl2: no products of lower energy found

GeBr4 + GaBr3: no products of lower energy found

SnBr2 + 2 Tl → Sn + 2 TlBr
Formation energies (kJ/mol): SnBr2 -241.8; Tl 0.0; Sn 0.0; TlBr -165.2.
ΔE = 1×(0.0) + 2×(-165.2) − 1×(-241.8) − 2×(0.0) ≈ -89 ± 10 kJ/mol

ScF3 + Er → Sc + ErF3
Formation energies (kJ/mol): ScF3 -1653; Er 0; Sc 0; ErF3 -1707.
ΔE = 1×(0) + 1×(-1707) − 1×(-1653) − 1×(0) = -54 ± 10 kJ/mol

Er2Se3 + Cr2Se3: no products of lower energy found

Re2O7 + CdO: no products of lower energy found

DyF3 + PuF4: no products of lower energy found